Crystal structures (calculated, ±0.07 eV per atom)

### NpAu3
Space group Fm-3m (No. 225), 16 atoms in the conventional cell
Cell: a = 6.859 Å
Np ×4 at 0.0000 0.5000 0.0000; neighbours 14 Au at 2.97–3.43 Å
Au ×8 at 0.2500 0.2500 0.7500; neighbours 4 Au at 2.97 Å, 4 Np at 2.97 Å
Au ×4 at 0.0000 0.5000 0.5000; neighbours 8 Au at 2.97 Å, 6 Np at 3.43 Å
Volume 80.7 Å³ per formula unit, formation energy -1.25 eV per formula unit

### NaNiIO6
Space group P312 (No. 149), 9 atoms in the conventional cell
Cell: a = 4.929 Å, c = 5.115 Å
Na ×1 at 0.3333 0.6667 0.0000; neighbours 6 O at 2.38 Å
Ni ×1 at 0.6667 0.3333 0.5000; neighbours 6 O at 1.87 Å
I ×1 at 0.0000 0.0000 0.5000; neighbours 6 O at 1.88 Å
O ×6 at 0.3350 0.0400 0.7046; neighbours 1 Ni at 1.87 Å, 1 I at 1.88 Å, 1 Na at 2.38 Å
Volume 107.6 Å³ per formula unit, formation energy -7.43 eV per formula unit

### NiCr2N2
Space group I4/mmm (No. 139), 10 atoms in the conventional cell
Cell: a = 2.880 Å, c = 11.547 Å
Cr ×4 at 0.5000 0.5000 0.1612; neighbours 5 N at 2.04 Å
Ni ×2 at 0.0000 0.0000 0.0000; neighbours 2 N at 1.87 Å
N ×4 at 0.0000 0.0000 0.1617; neighbours 1 Ni at 1.87 Å, 5 Cr at 2.04 Å
Volume 47.9 Å³ per formula unit, formation energy -1.85 eV per formula unit

### Ba5Ga6
Space group P6_3/mcm (No. 193), 22 atoms in the conventional cell
Cell: a = 7.733 Å, c = 14.144 Å
Ba ×6 at 0.6376 0.6376 0.2500; neighbours 6 Ga at 3.42–4.15 Å, 10 Ba at 4.28–4.85 Å
Ba ×4 at 0.3333 0.6667 0.5000; neighbours 6 Ga at 3.40 Å, 9 Ba at 4.31–4.46 Å
Ga ×12 at 0.7986 0.0000 0.4204; neighbours 4 Ga at 2.70–2.74 Å, 5 Ba at 3.40–4.15 Å
Volume 366.2 Å³ per formula unit, formation energy -5.00 eV per formula unit

### MgCo2Ni4O8
Space group C2 (No. 5), 30 atoms in the conventional cell
Cell: a = 9.961 Å, b = 5.758 Å, c = 6.096 Å, β = 123.00 °
Mg ×2 at 0.5000 0.9885 0.0000; neighbours 6 O at 2.04–2.11 Å
Co ×4 at 0.6520 0.0167 0.4623; neighbours 4 O at 1.76–2.03 Å
Ni ×2 at 0.5000 0.4995 0.0000; neighbours 6 O at 1.93–2.11 Å
Ni ×2 at 0.0000 0.0066 0.5000; neighbours 6 O at 2.09–2.16 Å
Ni ×4 at 0.7517 0.2468 0.0030; neighbours 6 O at 1.93–2.11 Å
O ×4 at 0.5000 0.2445 0.2474; neighbours 1 Co at 1.89 Å, 3 Ni at 2.11–2.16 Å, 1 Mg at 2.11 Å
O ×4 at 0.5019 0.7526 0.2504; neighbours 1 Co at 2.03 Å, 1 Mg at 2.04 Å, 3 Ni at 2.09–2.10 Å
O ×4 at 0.2531 0.9974 0.7521; neighbours 1 Co at 1.99 Å, 1 Mg at 2.07 Å, 3 Ni at 2.09–2.12 Å
O ×4 at 0.2309 0.9960 0.1936; neighbours 1 Co at 1.76 Å, 3 Ni at 1.93–1.94 Å
Volume 146.6 Å³ per formula unit, formation energy -19.60 eV per formula unit

### Eu4O3F7
Space group P2 (No. 3), 14 atoms in the conventional cell
Cell: a = 5.066 Å, b = 5.759 Å, c = 5.809 Å, β = 90.57 °
Eu ×2 at 0.7294 0.7232 0.7451; neighbours 3 O at 2.32–2.47 Å, 7 F at 2.34–2.99 Å
Eu ×2 at 0.7475 0.2023 0.2588; neighbours 3 O at 2.27–2.40 Å, 7 F at 2.36–2.91 Å
O ×1 at 0.5000 0.9575 0.0000; neighbours 4 Eu at 2.32–2.40 Å
O ×1 at 0.0000 0.9717 0.0000; neighbours 4 Eu at 2.39–2.47 Å
O ×1 at 0.5000 0.9839 0.5000; neighbours 4 Eu at 2.27–2.37 Å
F ×1 at 0.5000 0.4423 0.0000; neighbours 4 Eu at 2.39–2.49 Å
F ×1 at 0.0000 0.4960 0.0000; neighbours 4 Eu at 2.40–2.61 Å
F ×2 at 0.2909 0.6002 0.6487; neighbours 4 Eu at 2.36–2.99 Å
F ×2 at 0.1983 0.3206 0.3463; neighbours 4 Eu at 2.41–2.91 Å
F ×1 at 0.0000 0.9371 0.5000; neighbours 4 Eu at 2.34–2.43 Å
Volume 169.5 Å³ per formula unit, formation energy -52.06 eV per formula unit

### Ta2OsCo
Space group Amm2 (No. 38), 8 atoms in the conventional cell
Cell: a = 3.021 Å, b = 6.084 Å, c = 6.614 Å
Ta ×4 at 0.0000 0.7635 0.6216; neighbours 4 Co at 2.64–2.79 Å, 4 Os at 2.69–2.74 Å, 8 Ta at 2.88–4.17 Å
Co ×2 at 0.5000 0.5000 0.4026; neighbours 8 Ta at 2.64–2.79 Å, 3 Os at 2.99–3.06 Å, 2 Co at 3.02 Å
Os ×2 at 0.5000 0.0000 0.3540; neighbours 8 Ta at 2.69–2.74 Å, 3 Co at 2.99–3.06 Å, 2 Os at 3.02 Å
Volume 60.8 Å³ per formula unit, formation energy -0.98 eV per formula unit

### ErThCN
Space group P4/mmm (No. 123), 4 atoms in the conventional cell
Cell: a = 3.635 Å, c = 5.032 Å
Er ×1 at 0.5000 0.5000 0.5000; neighbours 2 C at 2.52 Å, 4 N at 2.57 Å
Th ×1 at 0.0000 0.0000 0.0000; neighbours 2 N at 2.52 Å, 4 C at 2.57 Å
C ×1 at 0.5000 0.5000 0.0000; neighbours 2 Er at 2.52 Å, 4 Th at 2.57 Å
N ×1 at 0.0000 0.0000 0.5000; neighbours 2 Th at 2.52 Å, 4 Er at 2.57 Å
Volume 66.5 Å³ per formula unit, formation energy -4.48 eV per formula unit